Crystal structure (computed, machine-learned potential, ±0.05 eV per atom)

MgEr4Ge4
Space group Pnma (No. 62), 36 atoms in the conventional cell
Cell: a = 7.072 Å, b = 14.472 Å, c = 7.587 Å
Er ×8 at 0.5072 0.4059 0.6821
Er ×8 at 0.8324 0.8737 0.6766
Mg ×4 at 0.6629 0.7500 0.0167
Ge ×4 at 0.5265 0.7500 0.5929
Ge ×8 at 0.6721 0.9644 0.9651
Ge ×4 at 0.7903 0.7500 0.3615
Volume 194.1 Å³ per formula unit, formation energy -8.18 eV per formula unit